Crystal structures (computed, from a machine-learned potential, ±0.07 eV/atom)

CsCdN
Space group Pnma (No. 62), 12 atoms in the conventional cell
Cell: a = 11.942 Å, b = 3.885 Å, c = 6.979 Å
Cs ×4 at 0.1531 0.2500 0.5624
Cd ×4 at 0.0640 0.2500 0.1035
N ×4 at 0.4109 0.2500 0.7143
Volume 80.9 Å³ per formula unit, formation energy 0.376 eV/atom

La2Zn3Ge6
Space group Cmcm (No. 63), 44 atoms in the conventional cell
Cell: a = 5.959 Å, b = 24.823 Å, c = 5.957 Å
La ×4 at 0.5000 0.1068 0.2500
La ×4 at 0.0000 0.1065 0.7500
Zn ×8 at 0.7608 0.5000 0.0000
Zn ×4 at 0.0000 0.1617 0.2500
Ge ×16 at 0.7131 0.2020 0.9630
Ge ×4 at 0.5000 0.0661 0.7500
Ge ×4 at 0.0000 0.0587 0.2500
Volume 220.3 Å³ per formula unit, formation energy -0.498 eV/atom

CaMn2O4
Space group I4_1/a (No. 88), 28 atoms in the conventional cell, origin choice 2
Cell: a = 6.163 Å, c = 8.914 Å
Ca ×4 at 0.5000 0.7500 0.1250
Mn ×8 at 0.0000 0.0000 0.0000
O ×16 at 0.5554 0.5154 0.7132
Volume 84.6 Å³ per formula unit, formation energy -2.413 eV/atom

ThBi
Space group Pm-3m (No. 221), 2 atoms in the conventional cell
Cell: a = 3.891 Å
Th ×1 at 0.0000 0.0000 0.0000
Bi ×1 at 0.5000 0.5000 0.5000
Volume 58.9 Å³ per formula unit, formation energy -0.750 eV/atom